## Crystal structure (calculated, from a machine-learned potential, ±0.03 eV/atom)

Li4Ni7O14
Space group P-1 (No. 2), 25 atoms in the conventional cell
Cell: a = 4.881 Å, b = 6.360 Å, c = 7.555 Å, α = 87.32 °, β = 79.39 °, γ = 83.69 °
Li ×2 at 0.0771 0.8573 0.8598; neighbours 6 O at 2.08–2.12 Å
Li ×2 at 0.7766 0.4242 0.4248; neighbours 6 O at 2.04–2.16 Å
Ni ×2 at 0.8608 0.2885 0.7805; neighbours 6 O at 1.86–1.88 Å
Ni ×2 at 0.5687 0.8617 0.3565; neighbours 6 O at 1.83–2.01 Å
Ni ×2 at 0.2881 0.4237 0.9315; neighbours 6 O at 1.87–2.09 Å
Ni ×1 at 0.0000 0.0000 0.5000; neighbours 6 O at 1.86–1.88 Å
O ×2 at 0.7748 0.0213 0.7290; neighbours 3 Ni at 1.87–1.96 Å, 1 Li at 2.08 Å
O ×2 at 0.8342 0.8331 0.1217; neighbours 3 Ni at 1.86–2.00 Å, 2 Li at 2.08–2.12 Å
O ×2 at 0.6265 0.3116 0.0077; neighbours 3 Ni at 1.88–1.90 Å, 1 Li at 2.08 Å
O ×2 at 0.9874 0.5455 0.8262; neighbours 3 Ni at 1.87–2.07 Å, 2 Li at 2.04–2.11 Å
O ×2 at 0.9109 0.7333 0.4466; neighbours 3 Ni at 1.87–2.00 Å, 2 Li at 2.10–2.16 Å
O ×2 at 0.6910 0.1158 0.4039; neighbours 3 Ni at 1.86–2.01 Å, 2 Li at 2.07–2.11 Å
O ×2 at 0.4518 0.6051 0.3208; neighbours 3 Ni at 1.83–2.09 Å, 2 Li at 2.05–2.10 Å
Volume 229.0 Å³ per formula unit, formation energy -1.304 eV/atom

## Crystal structures (±5 kJ/mol per atom)

### CeNiSi
Space group I4_1md (No. 109), 12 atoms in the conventional cell
Cell: a = 4.062 Å, c = 14.023 Å
Ce ×4 at 0.5000 0.5000 0.2498; neighbours 6 Ni at 3.06–3.12 Å, 6 Si at 3.09–3.11 Å, 8 Ce at 4.05 Å
Si ×4 at 0.0000 0.0000 0.1681; neighbours 3 Ni at 2.33–2.36 Å, 6 Ce at 3.09–3.11 Å
Ni ×4 at 0.5000 0.0000 0.0861; neighbours 3 Si at 2.33–2.36 Å, 6 Ce at 3.06–3.12 Å
Volume 57.8 Å³ per formula unit, formation energy −230 kJ/mol

### Na7CaSn3Si3P3O24
Space group P1 (No. 1), 123 atoms in the conventional cell
Cell: a = 8.946 Å, b = 8.967 Å, c = 21.804 Å, α = 90.37 °, β = 90.05 °, γ = 119.86 °
Na: neighbours 6 to 8 O at 2.20–3.02 Å
Ca: neighbours 6 to 7 O at 2.18–3.02 Å
Si: neighbours 4 O at 1.57–1.67 Å
Sn: neighbours 6 O at 1.95–2.18 Å
P: neighbours 4 O at 1.49–1.58 Å
O: neighbours 0 to 1 P at 1.49–1.58 Å, 0 to 1 Ca at 2.18–3.02 Å, 1 to 3 Na at 2.20–3.02 Å, 0 to 1 Sn at 1.95–2.18 Å, 0 to 1 Si at 1.57–1.67 Å
Volume 505.6 Å³ per formula unit, formation energy −10151 kJ/mol

### LaSb3O9
Space group Cmcm (No. 63), 52 atoms in the conventional cell
Cell: a = 6.508 Å, b = 8.827 Å, c = 11.747 Å
La ×4 at 0.5000 0.7443 0.2500; neighbours 7 O at 2.41–2.68 Å
Sb ×8 at 0.5000 0.3783 0.4083; neighbours 6 O at 1.92–2.00 Å
Sb ×4 at 0.5000 0.0000 0.5000; neighbours 6 O at 1.98 Å
O ×4 at 0.5000 0.5592 0.7500; neighbours 2 Sb at 1.94 Å, 1 La at 2.68 Å
O ×8 at 0.5000 0.3959 0.5736; neighbours 2 Sb at 1.95–2.00 Å, 1 La at 2.41 Å
O ×8 at 0.5000 0.1635 0.3842; neighbours 2 Sb at 1.92–1.98 Å
O ×16 at 0.3041 0.8878 0.0982; neighbours 2 Sb at 1.98 Å, 1 La at 2.53 Å
Volume 168.7 Å³ per formula unit, formation energy −2634 kJ/mol